# Isostructural L3BiSe3, L = K, Rb and Cs, P2_13 (No. 198) (calculated, ±0.7 kcal/mol per atom)

K3BiSe3: a 9.677 Å; volume per formula unit 226.5 Å³; L–Se distance 3.23 Å; formation energy -173 kcal/mol. Rb3BiSe3: a 10.049 Å; volume per formula unit 253.7 Å³; L–Se distance 3.36 Å; formation energy -173 kcal/mol. Cs3BiSe3: a 10.475 Å; volume per formula unit 287.3 Å³; L–Se distance 3.51 Å; formation energy -178 kcal/mol.

# Isostructural R3Cu2Bi5S10, R = K, Rb and Cs, Pnnm (No. 58)

{"compound": "K3Cu2Bi5S10", "a (Å)": "14.132", "b (Å)": "17.638", "c (Å)": "4.018", "R–S distance (Å)": "3.10", "energy of formation (kcal/mol)": "-284"}
{"compound": "Rb3Cu2Bi5S10", "a (Å)": "14.497", "b (Å)": "17.763", "c (Å)": "4.038", "R–S distance (Å)": "3.22", "energy of formation (kcal/mol)": "-286"}
{"compound": "Cs3Cu2Bi5S10", "a (Å)": "14.949", "b (Å)": "17.922", "c (Å)": "4.058", "R–S distance (Å)": "3.38", "energy of formation (kcal/mol)": "-292"}